Relaxed crystal structure (calculated, ±3 kJ/mol per atom)

### TiSnP2SO12
Space group P1 (No. 1), 102 atoms in the conventional cell
Cell: a = 8.333 Å, b = 8.350 Å, c = 22.215 Å, α = 89.80 °, β = 89.96 °, γ = 60.12 °
Ti: neighbours 6 O at 1.83–2.12 Å
Sn: neighbours 6 O at 1.97–2.12 Å
P: neighbours 4 O at 1.51–1.54 Å
S: neighbours 4 O at 1.45–1.48 Å
O: neighbours 0 to 1 P at 1.51–1.54 Å, 0 to 1 Ti at 1.83–2.12 Å, 0 to 1 S at 1.45–1.48 Å, 0 to 1 Sn at 1.97–2.12 Å
Volume 223.4 Å³ per formula unit, formation energy −3812 kJ/mol

* * *

### ZrSnP2SO12
Space group P1 (No. 1), 102 atoms in the conventional cell
Cell: a = 8.517 Å, b = 8.541 Å, c = 22.795 Å, α = 90.01 °, β = 90.12 °, γ = 119.81 °
Zr: neighbours 6 O at 1.99–2.21 Å
Sn: neighbours 6 O at 1.97–2.12 Å
P: neighbours 4 O at 1.51–1.54 Å
S: neighbours 4 O at 1.45–1.47 Å
O: neighbours 0 to 1 P at 1.51–1.54 Å, 0 to 1 Zr at 1.99–2.21 Å, 0 to 1 S at 1.45–1.47 Å, 0 to 1 Sn at 1.97–2.12 Å
Volume 239.8 Å³ per formula unit, formation energy -3995 kJ/mol